## Crystal structures of Ac3Zn (calculated, ±7 meV/atom)

1) P6_3/mmc, 141.8 Å³ per formula unit, relative energy 0 meV/atom; a = 7.524 Å, c = 5.786 Å
   Ac (0.353, 0.176, 0.750): 12 Ac at 3.54–5.12 Å, 4 Zn at 3.54–3.76 Å
   Zn (0.667, 0.333, 0.250): 12 Ac at 3.54–3.76 Å

2) I4/mmm, 142.2 Å³ per formula unit, relative energy 15 meV/atom; a = 5.147 Å, c = 10.735 Å
   Ac (0.000, 0.500, 0.250): 14 Ac at 3.64–5.37 Å, 4 Zn at 3.72 Å
   Ac (0.000, 0.000, 0.500): 4 Zn at 3.64 Å, 12 Ac at 3.72–5.15 Å
   Zn (0.000, 0.000, 0.000): 12 Ac at 3.64–3.72 Å